## Crystal structures (calculated, ±1.2 kcal/mol per atom)

### CrRe5B2
Space group Amm2 (No. 38), 16 atoms in the conventional cell
Cell: a = 7.143 Å, b = 2.892 Å, c = 9.260 Å
Cr ×2 at 0.0000 0.0000 0.4263
Re ×4 at 0.8157 0.0000 0.1327
Re ×4 at 0.6947 0.5000 0.3639
Re ×2 at 0.5000 0.5000 0.0718
B ×2 at 0.0000 0.5000 0.2533
B ×2 at 0.5000 0.0000 0.2555
Volume 95.7 Å³ per formula unit, formation energy -33 kcal/mol

---

### Cr3Rh25B12
Space group P1 (No. 1), 40 atoms in the conventional cell
Cell: a = 4.729 Å, b = 7.426 Å, c = 12.855 Å, α = 90.05 °, β = 90.08 °, γ = 90.04 °
Cr ×1 at 0.0153 0.3168 0.2253
Cr ×1 at 0.0174 0.0009 0.5418
Cr ×1 at 0.0164 0.4950 0.0466
B ×1 at 0.7242 0.7770 0.5942
B ×1 at 0.7224 0.2774 0.0920
B ×1 at 0.7218 0.2211 0.5939
B ×1 at 0.7269 0.7216 0.0940
B ×1 at 0.7344 0.9994 0.8116
B ×1 at 0.7257 0.5024 0.3132
B ×1 at 0.2387 0.7150 0.9071
B ×1 at 0.2363 0.2156 0.4041
B ×1 at 0.2380 0.2847 0.9060
B ×1 at 0.2387 0.7860 0.4060
B ×1 at 0.2345 0.4996 0.6893
B ×1 at 0.2394 0.0022 0.1900
Rh ×1 at 0.4948 0.9994 0.6661
Rh ×1 at 0.4986 0.4980 0.1663
Rh ×1 at 0.0031 0.5000 0.8354
Rh ×1 at 0.0070 0.0017 0.3332
Rh ×1 at 0.8338 0.8089 0.9407
Rh ×1 at 0.8300 0.3121 0.4359
Rh ×1 at 0.8331 0.1896 0.9389
Rh ×1 at 0.8313 0.6916 0.4399
Rh ×1 at 0.8299 0.4983 0.6234
Rh ×1 at 0.8311 0.0058 0.1257
Rh ×1 at 0.3206 0.6882 0.5611
Rh ×1 at 0.3143 0.1910 0.0642
Rh ×1 at 0.3210 0.3123 0.5599
Rh ×1 at 0.3224 0.8119 0.0631
Rh ×1 at 0.3327 0.0001 0.8775
Rh ×1 at 0.3228 0.4984 0.3749
Rh ×1 at 0.4900 0.3147 0.7721
Rh ×1 at 0.4928 0.8157 0.2721
Rh ×1 at 0.4901 0.6842 0.7728
Rh ×1 at 0.5073 0.1910 0.2703
Rh ×1 at 0.5080 0.4996 0.9608
Rh ×1 at 0.5086 0.0018 0.4600
Rh ×1 at 0.9883 0.1802 0.7228
Rh ×1 at 0.9890 0.6718 0.2242
Rh ×1 at 0.9880 0.8190 0.7235
Volume 451.4 Å³ per formula unit, formation energy -228 kcal/mol

## Crystal structures (±0.05 eV per atom)

### Sc2CrRh5B2
Space group P4/mbm (No. 127), 20 atoms in the conventional cell
Cell: a = 9.254 Å, c = 3.053 Å
Sc ×4 at 0.3242 0.8242 0.0000; neighbours 3 B at 2.63–2.81 Å, 10 Rh at 2.76–2.91 Å, 2 Sc at 3.05 Å, 2 Cr at 3.41 Å
Cr ×2 at 0.5000 0.5000 0.0000; neighbours 8 Rh at 2.61 Å, 2 Cr at 3.05 Å, 4 Sc at 3.41 Å
B ×4 at 0.1235 0.6235 0.0000; neighbours 6 Rh at 2.17–2.22 Å, 3 Sc at 2.63–2.81 Å
Rh ×8 at 0.5706 0.7180 0.5000; neighbours 2 B at 2.17 Å, 2 Cr at 2.61 Å, 6 Rh at 2.69–3.05 Å, 4 Sc at 2.83–2.91 Å
Rh ×2 at 0.0000 0.5000 0.5000; neighbours 4 B at 2.22 Å, 6 Rh at 2.69–3.05 Å, 4 Sc at 2.76 Å
Volume 130.7 Å³ per formula unit, formation energy -7.04 eV per formula unit

### CrRh18Zn10B8
Space group P4/mbm (No. 127), 74 atoms in the conventional cell
Cell: a = 17.677 Å, c = 2.852 Å
Zn ×4 at 0.5508 0.0508 0.0000; neighbours 4 Zn at 2.54–2.94 Å, 2 B at 2.57 Å, 8 Rh at 2.62–2.79 Å
Zn ×8 at 0.0318 0.1875 0.0000; neighbours 10 Rh at 2.71–2.83 Å, 2 Zn at 2.85 Å
Zn ×4 at 0.2101 0.7101 0.0000; neighbours 8 Rh at 2.65–2.70 Å, 3 Zn at 2.85–3.04 Å
Zn ×4 at 0.6683 0.1683 0.0000; neighbours 8 Rh at 2.56 Å, 4 Zn at 2.85–3.04 Å
Cr ×2 at 0.0000 0.0000 0.0000; neighbours 8 Rh at 2.56 Å, 2 Cr at 2.85 Å
B ×8 at 0.3350 0.0387 0.0000; neighbours 6 Rh at 2.10–2.19 Å, 1 Zn at 2.57 Å
B ×8 at 0.1692 0.1255 0.0000; neighbours 6 Rh at 2.10–2.20 Å
Rh ×8 at 0.2563 0.0882 0.5000; neighbours 4 B at 2.18–2.20 Å, 4 Zn at 2.65–2.83 Å, 6 Rh at 2.70–2.87 Å
Rh ×8 at 0.0481 0.3251 0.5000; neighbours 2 B at 2.10 Å, 6 Zn at 2.56–2.83 Å, 6 Rh at 2.70–3.17 Å
Rh ×8 at 0.1601 0.2119 0.5000; neighbours 2 B at 2.10 Å, 6 Zn at 2.56–2.71 Å, 6 Rh at 2.77–3.20 Å
Rh ×8 at 0.1000 0.0673 0.5000; neighbours 2 B at 2.14 Å, 2 Cr at 2.56 Å, 4 Zn at 2.74–2.83 Å, 6 Rh at 2.77–3.01 Å
Rh ×4 at 0.0815 0.5815 0.5000; neighbours 4 B at 2.19 Å, 4 Zn at 2.79 Å, 6 Rh at 2.82–2.87 Å
Volume 445.6 Å³ per formula unit, formation energy -15.33 eV per formula unit

### Ti8Cr3Ru18B8
Space group Cmmm (No. 65), 148 atoms in the conventional cell
Cell: a = 24.671 Å, b = 24.732 Å, c = 2.955 Å
Ti ×4 at 0.0000 0.8022 0.5000; neighbours 4 B at 2.67–2.87 Å, 10 Ru at 2.67–3.23 Å, 3 Ti at 2.96–3.23 Å
Ti ×4 at 0.6973 0.0000 0.5000; neighbours 10 Ru at 2.64–3.19 Å, 4 B at 2.68–2.85 Å, 2 Ti at 2.96 Å, 1 Cr at 3.24 Å
Ti ×8 at 0.8260 0.8610 0.5000; neighbours 3 B at 2.63–2.88 Å, 10 Ru at 2.75–2.93 Å, 3 Ti at 2.96–3.32 Å, 1 Cr at 3.44 Å
Ti ×8 at 0.1380 0.6740 0.5000; neighbours 3 B at 2.63–2.88 Å, 10 Ru at 2.77–2.89 Å, 4 Ti at 2.96–3.41 Å
Ti ×4 at 0.0000 0.6714 0.5000; neighbours 8 Ru at 2.54–2.57 Å, 5 Ti at 2.96–3.41 Å, 1 Cr at 3.07 Å
Ti ×4 at 0.2500 0.2500 0.5000; neighbours 8 Ru at 2.56–2.58 Å, 6 Ti at 2.96–3.34 Å
Cr ×4 at 0.9528 0.0000 0.5000; neighbours 4 Cr at 2.33–3.07 Å, 2 B at 2.52 Å, 8 Ru at 2.60–2.76 Å
Cr ×4 at 0.0000 0.5473 0.5000; neighbours 3 Cr at 2.34–2.96 Å, 2 B at 2.52 Å, 8 Ru at 2.61–2.77 Å, 1 Ti at 3.07 Å
Cr ×4 at 0.8285 0.0000 0.5000; neighbours 8 Ru at 2.50–2.53 Å, 3 Cr at 2.96–3.07 Å, 3 Ti at 3.24–3.44 Å
B ×8 at 0.9364 0.8992 0.5000; neighbours 6 Ru at 2.17–2.21 Å, 1 Cr at 2.52 Å, 2 Ti at 2.87 Å
B ×8 at 0.6009 0.0637 0.5000; neighbours 6 Ru at 2.14–2.21 Å, 1 Cr at 2.52 Å, 2 Ti at 2.85–2.88 Å
B ×8 at 0.8955 0.7747 0.5000; neighbours 6 Ru at 2.14–2.22 Å, 3 Ti at 2.63–2.74 Å
B ×8 at 0.7254 0.1046 0.5000; neighbours 6 Ru at 2.13–2.19 Å, 3 Ti at 2.63–2.75 Å
Ru ×8 at 0.8884 0.9421 0.0000; neighbours 2 B at 2.17 Å, 4 Cr at 2.53–2.60 Å, 6 Ru at 2.68–2.96 Å, 2 Ti at 2.93 Å
Ru ×8 at 0.0595 0.6108 0.0000; neighbours 2 B at 2.14 Å, 4 Ti at 2.57–2.89 Å, 2 Cr at 2.61 Å, 6 Ru at 2.67–2.96 Å
Ru ×8 at 0.8335 0.7645 0.0000; neighbours 2 B at 2.14 Å, 6 Ti at 2.56–2.81 Å, 6 Ru at 2.75–2.99 Å
Ru ×8 at 0.7360 0.1657 0.0000; neighbours 2 B at 2.13 Å, 6 Ti at 2.58–2.84 Å, 6 Ru at 2.73–2.99 Å
Ru ×8 at 0.9172 0.8378 0.0000; neighbours 4 B at 2.17–2.22 Å, 4 Ti at 2.67–2.75 Å, 6 Ru at 2.68–2.96 Å
Ru ×8 at 0.6639 0.0818 0.0000; neighbours 4 B at 2.19 Å, 4 Ti at 2.64–2.79 Å, 6 Ru at 2.67–2.96 Å
Ru ×8 at 0.9394 0.7292 0.0000; neighbours 2 B at 2.15 Å, 6 Ti at 2.54–2.77 Å, 6 Ru at 2.74–2.99 Å
Ru ×8 at 0.7727 0.0594 0.0000; neighbours 2 B at 2.19 Å, 2 Cr at 2.50 Å, 6 Ru at 2.74–2.96 Å, 4 Ti at 2.79 Å
Ru ×4 at 0.0000 0.9184 0.0000; neighbours 4 B at 2.21 Å, 4 Cr at 2.76 Å, 6 Ru at 2.82–2.96 Å, 2 Ti at 3.23 Å
Ru ×4 at 0.5826 0.0000 0.0000; neighbours 4 B at 2.21 Å, 4 Cr at 2.77 Å, 6 Ru at 2.80–2.96 Å, 2 Ti at 3.19 Å
Volume 450.8 Å³ per formula unit, formation energy -18.94 eV per formula unit